Relaxed crystal structures (computed, ±0.03 eV/atom)

Rb3AuBr6
Space group Fm-3m (No. 225), 40 atoms in the conventional cell
Cell: a = 11.416 Å
Rb ×8; neighbours 12 Br at 4.04 Å
Rb ×4; neighbours 6 Br at 3.12 Å
Au ×4; neighbours 6 Br at 2.59 Å
Br ×24; neighbours 1 Au at 2.59 Å, 5 Rb at 3.12–4.04 Å
Volume 372.0 Å³ per formula unit, formation energy -1.070 eV/atom

Zn2CuNb2O8
Space group P-1 (No. 2), 26 atoms in the conventional cell
Cell: a = 5.142 Å, b = 5.931 Å, c = 9.801 Å, α = 105.04 °, β = 90.86 °, γ = 91.69 °
Nb ×2; neighbours 6 O at 1.85–2.22 Å
Nb ×2; neighbours 6 O at 1.81–2.27 Å
Zn ×2; neighbours 4 O at 1.95–2.11 Å
Zn ×2; neighbours 4 O at 1.96–2.14 Å
Cu ×2; neighbours 6 O at 1.94–2.39 Å
O ×2; neighbours 2 Nb at 1.96–2.06 Å, 1 Cu at 2.00 Å
O ×2; neighbours 2 Nb at 1.93–1.99 Å, 1 Cu at 2.37 Å
O ×2; neighbours 1 Nb at 1.85 Å, 2 Cu at 1.98–2.01 Å
O ×2; neighbours 1 Nb at 1.81 Å, 2 Cu at 1.94–2.39 Å
O ×2; neighbours 1 Zn at 1.95 Å, 2 Nb at 2.02–2.27 Å
O ×2; neighbours 1 Zn at 1.96 Å, 2 Nb at 2.02–2.22 Å
O ×2; neighbours 3 Zn at 1.96–2.14 Å, 1 Nb at 1.96 Å
O ×2; neighbours 3 Zn at 1.97–2.11 Å, 1 Nb at 1.97 Å
Volume 144.2 Å³ per formula unit, formation energy -2.219 eV/atom

MgCr2P2O10
Space group P-1 (No. 2), 15 atoms in the conventional cell
Cell: a = 5.162 Å, b = 5.446 Å, c = 6.233 Å, α = 95.39 °, β = 94.35 °, γ = 99.76 °
Mg ×1; neighbours 6 O at 2.01–2.27 Å
Cr ×2; neighbours 5 O at 1.64–2.09 Å
P ×2; neighbours 4 O at 1.51–1.56 Å
O ×2; neighbours 1 P at 1.51 Å, 1 Cr at 1.90 Å
O ×2; neighbours 1 P at 1.54 Å, 1 Cr at 1.83 Å
O ×2; neighbours 1 Cr at 1.64 Å, 1 Mg at 2.01 Å
O ×2; neighbours 1 P at 1.56 Å, 1 Cr at 2.00 Å, 1 Mg at 2.27 Å
O ×2; neighbours 1 P at 1.54 Å, 1 Mg at 2.06 Å, 1 Cr at 2.09 Å
Volume 171.2 Å³ per formula unit, formation energy -2.324 eV/atom